CuZn3 polymorphs (calculated, ±0.6 kcal/mol)

A) P6_3/mmc, 54.0 Å³ per formula unit, relative energy 0.0 kcal/mol
   Zn: 4 Cu at 2.63–2.70 Å, 8 Zn at 2.66–2.75 Å
   Cu: 12 Zn at 2.63–2.70 Å
B) P4/mmm, 54.2 Å³ per formula unit, relative energy 3.9 kcal/mol
   Zn: 4 Cu at 2.55 Å, 9 Zn at 2.66–3.03 Å
   Zn: 12 Zn at 2.66–3.03 Å, 2 Cu at 2.95 Å
   Cu: 10 Zn at 2.55–2.95 Å, 4 Cu at 3.03 Å


Dy10Ti6O27 polymorphs (±30 kJ/mol)

A) P1, 536.7 Å³ per formula unit, energy above the lowest 18.5 kJ/mol
   Dy: 5 to 8 O at 2.09–3.15 Å
   Ti: 5 to 6 O at 1.79–2.52 Å
   O: 1 to 4 Dy at 2.09–3.15 Å, 0 to 3 Ti at 1.79–2.52 Å
B) Cm, 533.0 Å³ per formula unit, energy above the lowest 0.0 kJ/mol
   Dy: 7 to 8 O at 2.12–3.19 Å
   Ti: 6 O at 1.83–2.25 Å
   O: 0 to 2 Ti at 1.83–2.25 Å, 1 to 4 Dy at 2.12–3.19 Å